# Crystal structures (computed, machine-learned potential, ±0.03 eV per atom)

### Ca2S2O9
Space group P3_221 (No. 154), 39 atoms in the conventional cell
Cell: a = 6.929 Å, c = 12.531 Å
Ca ×6; neighbours 8 O at 2.37–2.57 Å
S ×3; neighbours 4 O at 1.47 Å
S ×3; neighbours 4 O at 1.47 Å
O ×6; neighbours 1 S at 1.47 Å, 2 Ca at 2.39–2.57 Å
O ×6; neighbours 1 S at 1.47 Å, 2 Ca at 2.39–2.57 Å
O ×6; neighbours 1 S at 1.47 Å, 2 Ca at 2.37–2.50 Å
O ×6; neighbours 1 S at 1.47 Å, 2 Ca at 2.38–2.50 Å
O ×3
Volume 173.7 Å³ per formula unit, formation energy -27.46 eV per formula unit

---

### CaSO6
Space group P2_1/c (No. 14), 32 atoms in the conventional cell
Cell: a = 5.626 Å, b = 18.360 Å, c = 6.488 Å, β = 121.90 °
Ca ×4; neighbours 6 O at 2.30–2.44 Å
S ×4; neighbours 4 O at 1.46–1.49 Å
O ×4; neighbours 1 S at 1.49 Å, 2 Ca at 2.30–2.44 Å
O ×4; neighbours 1 S at 1.49 Å, 2 Ca at 2.30–2.44 Å
O ×4; neighbours 1 S at 1.46 Å, 1 Ca at 2.37 Å
O ×4; neighbours 1 S at 1.46 Å, 1 Ca at 2.37 Å
O ×4; neighbours 1 O at 1.20 Å
O ×4; neighbours 1 O at 1.20 Å
Volume 142.2 Å³ per formula unit, formation energy -14.13 eV per formula unit

---

### Ca2S2O9
Space group C2 (No. 5), 78 atoms in the conventional cell
Cell: a = 17.324 Å, b = 6.938 Å, c = 12.016 Å, β = 133.66 °
Ca ×2; neighbours 8 O at 2.36–2.57 Å
Ca ×4; neighbours 9 O at 2.38–2.82 Å
Ca ×4; neighbours 8 O at 2.36–2.56 Å
Ca ×2; neighbours 9 O at 2.40–2.69 Å
S ×4; neighbours 4 O at 1.47 Å
S ×4; neighbours 4 O at 1.47 Å
S ×4; neighbours 4 O at 1.47 Å
O ×4; neighbours 1 S at 1.47 Å, 2 Ca at 2.36–2.57 Å
O ×4; neighbours 1 S at 1.47 Å, 2 Ca at 2.38–2.51 Å
O ×4; neighbours 1 S at 1.47 Å, 2 Ca at 2.43–2.57 Å
O ×4; neighbours 1 S at 1.47 Å, 2 Ca at 2.38–2.50 Å
O ×4; neighbours 1 S at 1.47 Å, 2 Ca at 2.39–2.45 Å
O ×4; neighbours 1 S at 1.47 Å, 2 Ca at 2.40–2.55 Å
O ×4; neighbours 1 S at 1.48 Å, 2 Ca at 2.36–2.51 Å
O ×4; neighbours 1 S at 1.47 Å, 2 Ca at 2.40–2.66 Å
O ×4; neighbours 1 S at 1.47 Å, 2 Ca at 2.41–2.56 Å
O ×4; neighbours 1 S at 1.47 Å, 2 Ca at 2.37–2.63 Å
O ×4; neighbours 1 S at 1.47 Å, 2 Ca at 2.42–2.47 Å
O ×4; neighbours 1 S at 1.48 Å, 2 Ca at 2.40–2.50 Å
O ×4; neighbours 1 Ca at 2.82 Å
O ×2; neighbours 1 Ca at 2.69 Å
Volume 174.1 Å³ per formula unit, formation energy -27.45 eV per formula unit

---

### CaSO4
Space group Pnma (No. 62), 24 atoms in the conventional cell
Cell: a = 7.795 Å, b = 5.274 Å, c = 6.738 Å
Ca ×4; neighbours 10 O at 2.31–2.92 Å
S ×4; neighbours 4 O at 1.45–1.48 Å
O ×4; neighbours 1 S at 1.45 Å, 1 Ca at 2.31 Å
O ×8; neighbours 1 S at 1.48 Å, 3 Ca at 2.46–2.91 Å
O ×4; neighbours 1 S at 1.47 Å, 3 Ca at 2.46–2.92 Å
Volume 69.2 Å³ per formula unit, formation energy -14.83 eV per formula unit

---

### CaSO4
Space group P6_422 (No. 181), 18 atoms in the conventional cell
Cell: a = 6.951 Å, c = 6.263 Å
Ca ×3; neighbours 8 O at 2.37–2.54 Å
S ×3; neighbours 4 O at 1.47 Å
O ×12; neighbours 1 S at 1.47 Å, 2 Ca at 2.37–2.54 Å
Volume 87.3 Å³ per formula unit, formation energy -14.96 eV per formula unit
Same arrangement of atoms: CePO4

---

### Ca5Si2SO12
Space group Pnma (No. 62), 80 atoms in the conventional cell
Cell: a = 6.828 Å, b = 15.295 Å, c = 10.145 Å
Ca ×8; neighbours 7 O at 2.28–2.59 Å
Ca ×8; neighbours 7 O at 2.32–3.10 Å
Ca ×4; neighbours 8 O at 2.32–3.12 Å
Si ×8; neighbours 4 O at 1.62–1.64 Å
S ×4; neighbours 4 O at 1.47 Å
O ×8; neighbours 1 Si at 1.64 Å, 3 Ca at 2.30–2.60 Å
O ×8; neighbours 1 Si at 1.62 Å, 3 Ca at 2.32–2.35 Å
O ×8; neighbours 1 Si at 1.63 Å, 3 Ca at 2.28–2.32 Å
O ×8; neighbours 1 S at 1.47 Å, 3 Ca at 2.32–3.10 Å
O ×8; neighbours 1 Si at 1.64 Å, 3 Ca at 2.32–2.53 Å
O ×4; neighbours 1 S at 1.47 Å, 2 Ca at 2.55 Å
O ×4; neighbours 1 S at 1.48 Å, 4 Ca at 2.59–3.12 Å
Volume 264.9 Å³ per formula unit, formation energy -63.26 eV per formula unit